# Relaxed crystal structure (calculated, ±0.03 eV/atom)

### K5Mo4O14F
Space group C2/c (No. 15), 96 atoms in the conventional cell
Cell: a = 17.730 Å, b = 10.509 Å, c = 8.414 Å, β = 97.93 °
K ×8 at 0.2197 0.1212 0.1358
K ×4 at 0.5000 0.5637 0.2500
K ×8 at 0.6125 0.0649 0.7728
Mo ×8 at 0.6484 0.7143 0.5910
Mo ×8 at 0.4500 0.7478 0.5717
O ×8 at 0.5606 0.6811 0.6885
O ×8 at 0.4995 0.8172 0.4291
O ×8 at 0.4252 0.5981 0.4946
O ×8 at 0.3625 0.8285 0.5532
O ×8 at 0.2246 0.1366 0.7043
O ×8 at 0.6689 0.8763 0.5955
O ×8 at 0.6399 0.6636 0.3927
F ×4 at 0.5000 0.8894 0.7500
Volume 388.2 Å³ per formula unit, formation energy -2.241 eV/atom